## Relaxed crystal structure (calculated, ±3 kJ/mol per atom)

### Li3CuSbO5
Space group P1 (No. 1), 20 atoms in the conventional cell
Cell: a = 5.116 Å, b = 5.342 Å, c = 7.715 Å, α = 105.10 °, β = 102.98 °, γ = 103.29 °
Li ×1 at 0.2302 0.8885 0.3770; neighbours 5 O at 1.93–2.26 Å
Li ×1 at 0.4161 0.2967 0.8094; neighbours 6 O at 2.05–2.27 Å
Li ×1 at 0.4983 0.4769 0.4917; neighbours 6 O at 1.99–2.38 Å
Li ×1 at 0.2945 0.1263 0.1070; neighbours 5 O at 2.05–2.15 Å
Li ×1 at 0.5933 0.7044 0.2014; neighbours 6 O at 2.07–2.25 Å
Li ×1 at 0.7727 0.1042 0.6092; neighbours 5 O at 1.97–2.23 Å
Cu ×1 at 0.0075 0.5012 0.0022; neighbours 4 O at 1.94–2.01 Å
Cu ×1 at 0.7058 0.8937 0.9025; neighbours 6 O at 1.98–2.45 Å
Sb ×1 at 0.1070 0.7014 0.7017; neighbours 6 O at 1.94–2.06 Å
Sb ×1 at 0.8895 0.2950 0.2961; neighbours 6 O at 1.92–2.06 Å
O ×1 at 0.0447 0.0394 0.8289; neighbours 1 Sb at 1.95 Å, 1 Cu at 2.00 Å, 3 Li at 2.10–2.13 Å
O ×1 at 0.3444 0.6804 0.9349; neighbours 1 Sb at 1.98 Å, 2 Cu at 2.01–2.04 Å, 2 Li at 2.12–2.18 Å
O ×1 at 0.1422 0.3388 0.5494; neighbours 3 Li at 1.99–2.27 Å, 2 Sb at 2.01–2.06 Å
O ×1 at 0.2235 0.4995 0.2431; neighbours 1 Cu at 1.94 Å, 1 Sb at 1.99 Å, 4 Li at 2.05–2.16 Å
O ×1 at 0.4519 0.8935 0.6668; neighbours 1 Sb at 1.94 Å, 4 Li at 1.97–2.38 Å, 1 Cu at 1.98 Å
O ×1 at 0.5610 0.1132 0.3490; neighbours 1 Sb at 1.92 Å, 5 Li at 1.93–2.25 Å
O ×1 at 0.7874 0.4866 0.7568; neighbours 2 Cu at 1.95–2.35 Å, 1 Sb at 1.97 Å, 3 Li at 2.04–2.22 Å
O ×1 at 0.8679 0.6649 0.4495; neighbours 2 Sb at 1.99–2.06 Å, 3 Li at 2.06–2.23 Å
O ×1 at 0.6707 0.3367 0.0679; neighbours 1 Sb at 1.96 Å, 2 Cu at 1.98–2.45 Å, 3 Li at 2.05–2.14 Å
O ×1 at 0.9364 0.9509 0.1620; neighbours 1 Sb at 1.96 Å, 1 Cu at 1.99 Å, 3 Li at 2.05–2.13 Å
Volume 94.4 Å³ per formula unit, formation energy -1789 kJ/mol